Li3V2F12 polymorphs (computed, from a machine-learned potential, ±7 meV/atom)

a) Pc, 191.7 Å³ per formula unit, relative energy 0 meV/atom
   Li: 6 F at 1.85–2.37 Å
   V: 6 F at 1.74–1.90 Å
   F: 1 V at 1.74–1.90 Å, 1 to 2 Li at 1.85–2.37 Å

b) P2_1/c, 220.8 Å³ per formula unit, relative energy 18 meV/atom
   Li: 4 to 5 F at 1.83–2.17 Å
   V: 6 F at 1.74–1.92 Å
   F: 1 V at 1.74–1.92 Å, 1 to 2 Li at 1.83–2.17 Å

c) P1, 198.1 Å³ per formula unit, relative energy 11 meV/atom
   Li: 4 to 6 F at 1.81–2.33 Å
   V: 6 F at 1.70–1.93 Å
   F: 1 V at 1.70–1.93 Å, 0 to 2 Li at 1.81–2.33 Å

* * *

Li3V4O3F9 polymorphs (±12 kJ/mol)

A) P1, 202.1 Å³ per formula unit, energy above the lowest 28.9 kJ/mol; a = 5.094 Å, b = 5.377 Å, c = 8.693 Å, α = 74.9 °, β = 89.8 °, γ = 62.5 °
   Li: 3 to 4 F at 1.88–2.31 Å, 1 to 2 O at 1.91–2.27 Å
   V: 1 to 2 O at 1.77–1.94 Å, 4 to 5 F at 1.96–2.09 Å
   O: 2 V at 1.77–1.94 Å, 1 to 2 Li at 1.91–2.27 Å
   F: 0 to 2 Li at 1.88–2.31 Å, 2 V at 1.96–2.09 Å
B) P1, 201.5 Å³ per formula unit, energy above the lowest 40.8 kJ/mol; a = 5.057 Å, b = 5.394 Å, c = 16.785 Å, α = 88.4 °, β = 82.7 °, γ = 62.6 °
   Li: 3 to 5 F at 1.86–2.36 Å, 1 to 2 O at 1.88–2.26 Å
   V: 1 to 2 O at 1.79–1.94 Å, 4 to 5 F at 1.91–2.12 Å
   O: 2 V at 1.79–1.94 Å, 1 to 2 Li at 1.88–2.26 Å
   F: 2 V at 1.91–2.12 Å, 1 to 2 Li at 1.86–2.36 Å
C) P1, 189.8 Å³ per formula unit, energy above the lowest 0.0 kJ/mol; a = 5.718 Å, b = 5.778 Å, c = 5.998 Å, α = 100.3 °, β = 98.1 °, γ = 98.8 °
   Li: 4 to 6 F at 1.88–2.17 Å, 0 to 1 O at 2.03–2.11 Å
   V: 2 to 3 O at 1.88–2.12 Å, 4 to 5 F at 1.94–2.54 Å
   O: 3 to 4 V at 1.88–2.12 Å, 0 to 1 Li at 2.03–2.11 Å
   F: 1 to 3 V at 1.94–2.54 Å, 1 to 2 Li at 1.88–2.17 Å
D) P1, 201.0 Å³ per formula unit, energy above the lowest 44.8 kJ/mol; a = 10.015 Å, b = 10.035 Å, c = 10.760 Å, α = 92.1 °, β = 117.2 °, γ = 118.1 °
   Li: 3 to 5 F at 1.87–2.37 Å, 1 to 2 O at 1.90–2.25 Å
   V: 1 to 2 O at 1.79–1.95 Å, 4 to 5 F at 1.92–2.06 Å
   O: 2 V at 1.79–1.95 Å, 1 to 2 Li at 1.90–2.25 Å
   F: 0 to 2 Li at 1.87–2.37 Å, 2 V at 1.92–2.06 Å
E) P1, 201.6 Å³ per formula unit, energy above the lowest 34.5 kJ/mol; a = 5.050 Å, b = 5.402 Å, c = 16.824 Å, α = 88.5 °, β = 82.4 °, γ = 62.5 °
   Li: 1 to 2 O at 1.89–2.40 Å, 3 to 4 F at 1.88–2.28 Å
   V: 1 to 2 O at 1.78–1.94 Å, 4 to 5 F at 1.91–2.10 Å
   O: 2 V at 1.78–1.94 Å, 1 to 2 Li at 1.89–2.40 Å
   F: 2 V at 1.91–2.10 Å, 0 to 2 Li at 1.88–2.28 Å
F) P1, 201.0 Å³ per formula unit, energy above the lowest 23.1 kJ/mol; a = 5.015 Å, b = 5.418 Å, c = 8.810 Å, α = 73.4 °, β = 89.9 °, γ = 62.4 °
   Li: 1 to 2 O at 1.91–2.29 Å, 3 to 5 F at 1.89–2.37 Å
   V: 1 to 2 O at 1.80–1.93 Å, 4 to 5 F at 1.96–2.12 Å
   O: 2 V at 1.80–1.93 Å, 1 to 2 Li at 1.91–2.29 Å
   F: 1 to 2 Li at 1.89–2.37 Å, 2 V at 1.96–2.12 Å

* * *

LiV2F5 polymorphs (±5 kJ/mol)

1) C2/c, 92.9 Å³ per formula unit, energy above the lowest 0.0 kJ/mol
   Li: 6 F at 1.95–2.16 Å
   V: 6 F at 2.02–2.14 Å, 1 V at 2.76 Å
   F: 2 V at 2.09 Å, 2 Li at 2.16 Å
   F: 1 Li at 2.07 Å, 3 V at 2.09–2.14 Å
   F: 1 Li at 1.95 Å, 2 V at 2.02 Å
2) Cmcm, 102.4 Å³ per formula unit, energy above the lowest 1.1 kJ/mol
   Li: 4 F at 1.81–2.21 Å
   V: 6 F at 2.04–2.14 Å
   F: 3 V at 2.07–2.14 Å
   F: 1 Li at 1.81 Å, 2 V at 2.04 Å
   F: 2 V at 2.10 Å, 2 Li at 2.21 Å

* * *

Li6V2O5F2 polymorphs (±2 kcal/mol)

1) P1, 136.4 Å³ per formula unit, energy above the lowest 2.2 kcal/mol; a = 5.737 Å, b = 5.744 Å, c = 9.649 Å, α = 99.1 °, β = 90.4 °, γ = 119.2 °
   Li: 3 to 5 O at 1.87–2.24 Å, 0 to 2 F at 1.93–2.35 Å
   V: 4 to 5 O at 1.91–2.04 Å, 1 to 2 F at 2.02–2.10 Å
   O: 4 to 5 Li at 1.87–2.24 Å, 1 to 2 V at 1.91–2.04 Å
   F: 4 to 5 Li at 1.93–2.35 Å, 1 to 2 V at 2.02–2.10 Å

2) P-1, 139.2 Å³ per formula unit, energy above the lowest 0.0 kcal/mol; a = 5.766 Å, b = 5.789 Å, c = 9.695 Å, α = 98.5 °, β = 91.0 °, γ = 119.0 °
   Li: 3 to 4 O at 1.87–2.19 Å, 1 F at 2.02–2.28 Å
   V: 4 O at 1.87–2.05 Å, 2 F at 2.12–2.17 Å, 0 to 1 V at 2.75 Å
   O: 1 to 2 V at 1.87–2.05 Å, 4 to 5 Li at 1.87–2.19 Å
   F: 3 Li at 2.02–2.28 Å, 2 V at 2.12–2.17 Å

3) P2/c, 137.3 Å³ per formula unit, energy above the lowest 6.2 kcal/mol; a = 5.073 Å, b = 5.825 Å, c = 9.904 Å, β = 110.2 °
   Li: 3 to 4 O at 1.87–2.24 Å, 1 to 2 F at 1.96–2.20 Å
   V: 4 O at 1.91–2.03 Å, 2 F at 2.04–2.09 Å
   O: 1 to 2 V at 1.91–2.03 Å, 4 to 5 Li at 1.87–2.24 Å
   F: 2 V at 2.04–2.09 Å, 4 Li at 1.96–2.20 Å

* * *

Crystal structure (±3 kJ/mol per atom)

### Li3V4O7F5
Space group P1 (No. 1), 19 atoms in the conventional cell
Cell: a = 5.012 Å, b = 5.272 Å, c = 8.631 Å, α = 74.94 °, β = 89.82 °, γ = 61.64 °
Li ×1 at 0.8011 0.3117 0.6107; neighbours 3 F at 1.87–2.07 Å, 3 O at 2.00–2.27 Å
Li ×1 at 0.5449 0.8120 0.8618; neighbours 3 O at 1.95–2.08 Å, 3 F at 1.96–2.30 Å
Li ×1 at 0.3244 0.3151 0.0995; neighbours 4 O at 1.95–2.15 Å, 2 F at 2.08–2.24 Å
V ×1 at 0.7849 0.4163 0.2667; neighbours 4 O at 1.67–2.08 Å, 2 F at 1.98–2.03 Å
V ×1 at 0.5072 0.9628 0.4774; neighbours 4 O at 1.69–2.10 Å, 2 F at 1.99–2.08 Å
V ×1 at 0.1955 0.4727 0.7611; neighbours 3 O at 1.68–1.87 Å, 3 F at 2.00–2.18 Å
V ×1 at 0.0087 0.9605 0.0061; neighbours 3 O at 1.70–1.94 Å, 3 F at 1.96–2.12 Å
O ×1 at 0.8215 0.6683 0.6873; neighbours 2 V at 1.68–2.10 Å, 2 Li at 2.08–2.19 Å
O ×1 at 0.7696 0.1637 0.1212; neighbours 2 V at 1.70–2.08 Å, 1 Li at 1.97 Å
O ×1 at 0.7054 0.1517 0.4445; neighbours 2 V at 1.69–1.97 Å, 1 Li at 2.00 Å
O ×1 at 0.7366 0.6571 0.3720; neighbours 2 V at 1.67–1.93 Å, 1 Li at 2.27 Å
O ×1 at 0.2194 0.1655 0.9387; neighbours 2 V at 1.84–1.87 Å, 2 Li at 1.95–2.08 Å
O ×1 at 0.2402 0.6789 0.8868; neighbours 2 V at 1.80–1.94 Å, 2 Li at 1.95–2.15 Å
O ×1 at 0.2021 0.1661 0.3095; neighbours 2 V at 1.80–1.84 Å, 1 Li at 2.00 Å
F ×1 at 0.8280 0.6621 0.0614; neighbours 2 Li at 1.96–2.24 Å, 2 V at 1.98–2.12 Å
F ×1 at 0.6891 0.1719 0.8078; neighbours 2 Li at 1.87–2.28 Å, 2 V at 2.02–2.18 Å
F ×1 at 0.3300 0.6488 0.1838; neighbours 2 V at 1.96–2.03 Å, 1 Li at 2.08 Å
F ×1 at 0.3547 0.6607 0.5797; neighbours 2 V at 2.00–2.08 Å, 1 Li at 2.07 Å
F ×1 at 0.2461 0.1747 0.6267; neighbours 2 Li at 1.98–2.30 Å, 2 V at 1.99–2.11 Å
Volume 191.8 Å³ per formula unit, formation energy -4945 kJ/mol

* * *

V2OF7 polymorphs (±7 meV/atom)

a) Pc, 116.9 Å³ per formula unit, energy above the lowest 0 meV/atom
   V: 1 O at 1.60–2.22 Å, 5 F at 1.70–2.14 Å
   O: 2 V at 1.60–2.22 Å
   F: 1 to 2 V at 1.70–2.14 Å

b) Cm, 152.7 Å³ per formula unit, energy above the lowest 22 meV/atom
   V: 0 to 1 O at 1.57 Å, 4 to 5 F at 1.70–1.94 Å
   O: 1 V at 1.57 Å
   F: 1 to 2 V at 1.70–1.94 Å